Solid-state reactions, energies at 0 K (computed, machine-learned potential)

4 YF3 + 3 HfO2 = 2 Y2O3 + 3 HfF4
Formation energies (kJ/mol): YF3 -1734.3; HfO2 -1122.2; Y2O3 -1923.9; HfF4 -1941.1.
ΔE = 2×(-1923.9) + 3×(-1941.1) − 4×(-1734.3) − 3×(-1122.2) ≈ 633 ± 40 kJ/mol

3 BeTe + 2 ScBr3 = 3 BeBr2 + Sc2Te3
Formation energies (kJ/mol): BeTe -107.8; ScBr3 -711.1; BeBr2 -354.3; Sc2Te3 -690.5.
ΔE = 3×(-354.3) + 1×(-690.5) − 3×(-107.8) − 2×(-711.1) ≈ -8 ± 40 kJ/mol

2 CsF + MgTe = Cs2Te + MgF2
Formation energies (kJ/mol): CsF -555; MgTe -208; Cs2Te -355; MgF2 -1127.
ΔE = 1×(-355) + 1×(-1127) − 2×(-555) − 1×(-208) = -164 ± 17 kJ/mol

2 AgCl + BeBr2 = 2 AgBr + BeCl2
Formation energies (kJ/mol): AgCl -127.46; BeBr2 -354.26; AgBr -93.93; BeCl2 -500.83.
ΔE = 2×(-93.93) + 1×(-500.83) − 2×(-127.46) − 1×(-354.26) ≈ -80 ± 5 kJ/mol

6 AgI + Lu2Se3 = 3 Ag2Se + 2 LuI3
Formation energies (kJ/mol): AgI -62.3; Lu2Se3 -1022.5; Ag2Se -41.4; LuI3 -557.7.
ΔE = 3×(-41.4) + 2×(-557.7) − 6×(-62.3) − 1×(-1022.5) ≈ 157 ± 50 kJ/mol

2 Gd2Te3 + 3 HfO2 = 2 Gd2O3 + 3 HfTe2
Formation energies (kJ/mol): Gd2Te3 -790.6; HfO2 -1122.2; Gd2O3 -1839.1; HfTe2 -286.6.
ΔE = 2×(-1839.1) + 3×(-286.6) − 2×(-790.6) − 3×(-1122.2) ≈ 410 ± 60 kJ/mol


NaYF4 polymorphs (±0.9 kcal/mol)

A) P-6, 71.3 Å³ per formula unit, relative energy 1.7 kcal/mol
   Na: 9 F at 2.21–2.90 Å
   Y: 9 F at 2.26–2.36 Å
   F: 2 to 3 Y at 2.26–2.36 Å, 2 to 3 Na at 2.21–2.90 Å

B) P4/mmm, 77.4 Å³ per formula unit, relative energy 2.2 kcal/mol
   Na: 8 F at 2.38 Å
   Y: 8 F at 2.27 Å
   F: 2 Y at 2.27 Å, 2 Na at 2.38 Å

C) P1, 71.3 Å³ per formula unit, relative energy 0.0 kcal/mol
   Na: 6 to 9 F at 2.22–2.56 Å
   Y: 9 F at 2.28–2.36 Å
   F: 2 to 3 Y at 2.28–2.36 Å, 1 to 2 Na at 2.22–2.56 Å

D) Pc, 71.3 Å³ per formula unit, relative energy 0.0 kcal/mol
   Na: 6 to 9 F at 2.22–2.53 Å
   Y: 9 F at 2.28–2.36 Å
   F: 1 to 2 Na at 2.22–2.53 Å, 2 to 3 Y at 2.28–2.36 Å

E) I4_1/amd, 77.3 Å³ per formula unit, relative energy 2.1 kcal/mol
   Na: 8 F at 2.38 Å
   Y: 8 F at 2.27 Å
   F: 2 Y at 2.27 Å, 2 Na at 2.38 Å

F) P3, 71.3 Å³ per formula unit, relative energy 0.0 kcal/mol
   Na: 6 to 9 F at 2.25–2.52 Å
   Y: 9 F at 2.27–2.36 Å
   F: 1 to 2 Na at 2.25–2.52 Å, 2 to 3 Y at 2.27–2.36 Å


Mixtures of solids and their lowest-energy products at 0 K

YF3 + MoF6: no products of lower energy found
CsCl + Nb: no products of lower energy found
Sc2S3 + As2S3: no products of lower energy found
SiBr4 + Os: no products of lower energy found
RuS2 + PdS2: no products of lower energy found
3 GeTe + 2 Sc -> 3 Ge + Sc2Te3   -6.76 ± 0.3 eV
PaCl5 + DyCl3: no products of lower energy found
ZrCl4 + Re: no products of lower energy found


Y7O6F9 polymorphs (±14 kJ/mol)

a) C2, 285.5 Å³ per formula unit, relative energy 0.0 kJ/mol; a = 38.378 Å, b = 5.497 Å, c = 5.412 Å, β = 90.2 °
   Y: 2 to 4 O at 2.15–2.34 Å, 4 to 6 F at 2.21–3.03 Å
   O: 4 Y at 2.15–2.34 Å
   F: 3 to 4 Y at 2.21–3.03 Å

b) Aem2, 289.5 Å³ per formula unit, relative energy 186.2 kJ/mol; a = 5.436 Å, b = 38.772 Å, c = 5.494 Å
   Y: 1 to 8 F at 2.19–3.08 Å, 0 to 6 O at 2.12–2.57 Å
   O: 4 Y at 2.12–2.57 Å
   F: 2 to 4 Y at 2.19–3.08 Å

c) Pc, 283.2 Å³ per formula unit, relative energy 325.9 kJ/mol; a = 13.330 Å, b = 6.974 Å, c = 6.185 Å, β = 99.9 °
   Y: 2 to 5 O at 2.19–2.97 Å, 2 to 7 F at 2.17–2.85 Å
   O: 4 to 5 Y at 2.19–2.97 Å
   F: 3 to 4 Y at 2.17–2.85 Å


Median bond lengths in relaxed crystals

bond,neighbours,"average length, median (Å)","average length, middle 80% (Å)",crystals,example
Y–F,6,2.15,2.13–2.17,56,K2YInF6
Y–F,7,2.25,2.21–2.26,20,YFe3F15
Y–F,8,2.27,2.25–2.30,35,LiYF4
Y–F,9,2.32,2.31–2.38,11,NaYF4


Mixtures of solids and their lowest-energy products at 0 K

YF3 + AlF3: no products of lower energy found
CeO2 + Th -> Ce + ThO2   -31 ± 1.8 kcal/mol